# Lowest-energy products of mixtures of solids, 0 K (computed)

NdN + Mg3N2: no products of lower energy found
TbI3 + Co: no products of lower energy found